Polymorphs of YAg3 (calculated, machine-learned potential, ±7 meV/atom)

a) I4/mmm, 78.7 Å³ per formula unit, energy above the lowest 0 meV/atom
   Y: 14 Ag at 2.99–4.04 Å, 4 Y at 4.41 Å
   Ag: 8 Ag at 2.99–3.12 Å, 4 Y at 2.99 Å
   Ag: 8 Ag at 2.99 Å, 6 Y at 3.12–4.04 Å
b) Fm-3m, 79.1 Å³ per formula unit, energy above the lowest 8 meV/atom
   Y: 14 Ag at 2.95–3.41 Å
   Ag: 10 Ag at 2.95–3.41 Å, 4 Y at 2.95 Å
   Ag: 8 Ag at 2.95 Å, 6 Y at 3.41 Å

M2AgYF6 (Fm-3m), M = K, Rb and Cs (±0.03 eV per atom)

{"compound": "K2AgYF6", "a (Å)": "9.023", "M–F distance (Å)": "3.19", "energy of formation (eV per formula unit)": "-31.28"}
{"compound": "Rb2AgYF6", "a (Å)": "9.064", "M–F distance (Å)": "3.21", "energy of formation (eV per formula unit)": "-31.74"}
{"compound": "Cs2AgYF6", "a (Å)": "9.172", "M–F distance (Å)": "3.25", "energy of formation (eV per formula unit)": "-32.23"}

Polymorphs of AgYO3 (±7 meV/atom)

a) Cm, 67.6 Å³ per formula unit, relative energy 42 meV/atom
   Y: 7 O at 2.25–2.45 Å
   Ag: 5 O at 1.97–2.68 Å
   O: 1 to 3 Ag at 1.97–2.68 Å, 1 to 3 Y at 2.25–2.45 Å

b) Pnma, 62.6 Å³ per formula unit, relative energy 26 meV/atom
   Y: 8 O at 2.30–2.68 Å
   Ag: 6 O at 1.97–2.56 Å
   O: 2 Ag at 1.97–2.56 Å, 2 to 3 Y at 2.30–2.68 Å

c) Cm, 74.6 Å³ per formula unit, relative energy 199 meV/atom
   Y: 6 O at 2.15–2.43 Å
   Ag: 5 O at 1.97–2.70 Å
   O: 1 to 2 Ag at 1.97–2.70 Å, 2 Y at 2.15–2.43 Å

d) Cmc2_1, 67.6 Å³ per formula unit, relative energy 0 meV/atom
   Y: 7 O at 2.25–2.41 Å
   Ag: 5 O at 1.97–2.70 Å
   O: 1 to 3 Ag at 1.97–2.70 Å, 1 to 3 Y at 2.25–2.41 Å

Crystal structure (±0.05 eV/atom)

YAg2Al
Space group Fm-3m (No. 225), 16 atoms in the conventional cell
Cell: a = 6.759 Å
Y ×4 at 0.0000 0.0000 0.0000
Al ×4 at 0.0000 0.5000 0.0000
Ag ×8 at 0.2500 0.7500 0.2500
Volume 77.2 Å³ per formula unit, formation energy -0.332 eV/atom
Same arrangement of atoms: LiRh2In, TaNb2W, LiRuIn2, Hf2CrIr

Polymorphs of Y2AgGa (±3 kJ/mol)

1) Fm-3m, 92.2 Å³ per formula unit, energy above the lowest 0.0 kJ/mol; a = 7.171 Å
   Y (0.250, 0.750, 0.250): 4 Ag at 3.11 Å, 4 Ga at 3.11 Å, 6 Y at 3.59 Å
   Ga (0.000, 0.000, 0.000): 8 Y at 3.11 Å
   Ag (0.500, 0.000, 0.000): 8 Y at 3.11 Å

2) P4/mmm, 92.0 Å³ per formula unit, energy above the lowest 5.7 kJ/mol; a = 5.085 Å, c = 3.559 Å
   Y (0.000, 0.500, 0.500): 4 Ag at 3.10 Å, 4 Ga at 3.10 Å, 6 Y at 3.56–3.60 Å
   Ga (0.000, 0.000, 0.000): 8 Y at 3.10 Å
   Ag (0.500, 0.500, 0.000): 8 Y at 3.10 Å, 2 Ag at 3.56 Å

Polymorphs of AgYSe2 (±0.6 kcal/mol)

A) P2_12_12_1, 96.9 Å³ per formula unit, relative energy 0.0 kcal/mol
   Y: 6 Se at 2.83–2.87 Å
   Ag: 4 Se at 2.69–2.71 Å
   Se: 2 Ag at 2.69 Å, 3 Y at 2.83–2.86 Å
   Se: 2 Ag at 2.70 Å, 3 Y at 2.83–2.87 Å

B) I4_1/amd, 95.0 Å³ per formula unit, relative energy 2.5 kcal/mol
   Y: 6 Se at 2.83 Å
   Ag: 6 Se at 2.83–3.10 Å
   Se: 3 Y at 2.83 Å, 3 Ag at 2.83–3.10 Å

C) P1, 95.0 Å³ per formula unit, relative energy 2.5 kcal/mol
   Y: 6 Se at 2.83 Å
   Y: 6 Se at 2.83 Å
   Ag: 6 Se at 2.82–3.14 Å
   Ag: 6 Se at 2.82–3.10 Å
   Se: 3 Ag at 2.83–3.14 Å, 3 Y at 2.83 Å
   Se: 3 Ag at 2.82–3.05 Å, 3 Y at 2.83 Å
   Se: 3 Ag at 2.82–3.10 Å, 3 Y at 2.83 Å
   Se: 3 Y at 2.83 Å, 3 Ag at 2.83–3.09 Å